Mixtures of solids and their lowest-energy products at 0 K (calculated, machine-learned potential)

EuCl2 + AcCl3: no products of lower energy found
WCl4 + 2 Sr → W + 2 SrCl2   -1208 ± 13 kJ/mol
GdCl3 + SnCl4: no products of lower energy found
HoF3 + Er → Ho + ErF3   -4 ± 10 kJ/mol
NdBr3 + Ti: no products of lower energy found
3 PdCl2 + 2 La → 3 Pd + 2 LaCl3   -1610 ± 20 kJ/mol
NbCl5 + Re: no products of lower energy found
BaI2 + NiI2: no products of lower energy found


YbBr3 + SmBr3: no products of lower energy found

AcCl3 + Al: no products of lower energy found

PdS + WS2: no products of lower energy found

UN2 + 2 Pm ⟶ U + 2 PmN
Formation energies (kcal/mol): UN2 -95; Pm 0; U 0; PmN -76.
ΔE = 1×(0) + 2×(-76) − 1×(-95) − 2×(0) = -57 ± 10 kcal/mol

2 GaCl3 + 3 Be ⟶ 2 Ga + 3 BeCl2
Formation energies (kcal/mol): GaCl3 -125; Be 0; Ga 0; BeCl2 -120.
ΔE = 2×(0) + 3×(-120) − 2×(-125) − 3×(0) = -110 ± 5 kcal/mol

2 SnBr2 + TlBr ⟶ TlSn2Br5
Formation energies (kcal/mol): SnBr2 -58; TlBr -39; TlSn2Br5 -160.
ΔE = 1×(-160) − 2×(-58) − 1×(-39) = -5 ± 1.3 kcal/mol

Lu2S3 + Mo: no products of lower energy found

CdTe + Ce2Te3: no products of lower energy found

HoCl3 + GaCl3: no products of lower energy found

RuS2 + Ce2S3: no products of lower energy found


MnCl2 + PCl5: no products of lower energy found
NdCl3 + Pa: no products of lower energy found
6 FeSe + 6 Ni ⟶ 5 Fe + FeSe2 + 2 Ni3Se2   -148 ± 70 kJ/mol
Ag2Se + 2 Cs ⟶ 2 Ag + Cs2Se   -333 ± 18 kJ/mol
3 CeF4 + 6 Mg ⟶ 2 CeF3 + Mg3Ce + 3 MgF2   -1140 ± 40 kJ/mol
Ce2Se3 + 3 Sr ⟶ 2 Ce + 3 SrSe   -293 ± 30 kJ/mol